Relaxed crystal structure (calculated, from a machine-learned potential, ±3 kJ/mol per atom)

MgCo4Fe2O8
Space group C2 (No. 5), 30 atoms in the conventional cell
Cell: a = 9.889 Å, b = 5.867 Å, c = 7.036 Å, β = 133.80 °
Mg ×2 at 0.0000 0.7367 0.5000
Fe ×2 at 0.0000 0.2239 0.5000
Fe ×2 at 0.5000 0.9755 0.0000
Co ×4 at 0.2509 0.7364 0.5028
Co ×4 at 0.7894 0.9852 0.0036
O ×4 at 0.0327 0.4830 0.3285
O ×4 at 0.4465 0.4871 0.6433
O ×4 at 0.7127 0.7562 0.1701
O ×4 at 0.2166 0.7143 0.1757
Volume 147.3 Å³ per formula unit, formation energy -2219 kJ/mol